Relaxed crystal structures (calculated, machine-learned potential, ±0.03 eV/atom)

### SrNi2FeP3O12
Space group Imma (No. 74), 76 atoms in the conventional cell
Cell: a = 10.330 Å, b = 13.087 Å, c = 6.483 Å
Sr ×4 at 0.5000 0.7500 0.5913; neighbours 8 O at 2.63–2.65 Å
Fe ×4 at 0.5000 0.5000 0.0000; neighbours 6 O at 1.96–2.06 Å
Ni ×8 at 0.2500 0.8665 0.2500; neighbours 6 O at 2.04–2.09 Å
P ×4 at 0.5000 0.7500 0.0861; neighbours 4 O at 1.52–1.55 Å
P ×8 at 0.2500 0.0717 0.2500; neighbours 4 O at 1.52–1.57 Å
O ×8 at 0.5000 0.8445 0.9490; neighbours 1 P at 1.52 Å, 1 Fe at 2.06 Å, 1 Sr at 2.63 Å
O ×8 at 0.3817 0.7500 0.2318; neighbours 1 P at 1.55 Å, 2 Ni at 2.05 Å, 1 Sr at 2.63 Å
O ×16 at 0.2110 0.1360 0.0656; neighbours 1 P at 1.52 Å, 1 Ni at 2.09 Å, 1 Sr at 2.65 Å
O ×16 at 0.1381 0.9934 0.2936; neighbours 1 P at 1.57 Å, 1 Fe at 1.96 Å, 1 Ni at 2.04 Å
Volume 219.1 Å³ per formula unit, formation energy −2.420 eV/atom

### Ni2Fe3P6TeO24
Space group R3 (No. 146), 108 atoms in the conventional cell
Cell: a = 8.565 Å, c = 20.206 Å
Fe ×3 at 0.0000 0.0000 0.1431; neighbours 6 O at 1.92–2.06 Å
Fe ×3 at 0.0000 0.0000 0.3541; neighbours 6 O at 1.93–2.03 Å
Fe ×3 at 0.0000 0.0000 0.6454; neighbours 6 O at 1.91–2.05 Å
Ni ×3 at 0.0000 0.0000 0.0023; neighbours 6 O at 2.05–2.17 Å
Ni ×3 at 0.0000 0.0000 0.4996; neighbours 6 O at 2.10–2.13 Å
Te ×3 at 0.0000 0.0000 0.8528; neighbours 6 O at 2.02 Å
P ×9 at 0.6718 0.0398 0.5812; neighbours 4 O at 1.50–1.62 Å
P ×9 at 0.6410 0.6698 0.4164; neighbours 4 O at 1.50–1.56 Å
O ×9 at 0.8001 0.9994 0.3097; neighbours 1 P at 1.50 Å, 1 Fe at 1.93 Å
O ×9 at 0.6471 0.4957 0.4059; neighbours 1 P at 1.53 Å, 1 Ni at 2.05 Å, 1 Fe at 2.06 Å
O ×9 at 0.5567 0.6671 0.4853; neighbours 1 P at 1.56 Å, 1 Te at 2.03 Å
O ×9 at 0.8312 0.8302 0.4243; neighbours 1 P at 1.53 Å, 1 Fe at 2.03 Å, 1 Ni at 2.10 Å
O ×9 at 0.6654 0.1321 0.5189; neighbours 1 P at 1.50 Å, 1 Fe at 1.92 Å
O ×9 at 0.4939 0.8434 0.5890; neighbours 1 P at 1.62 Å, 1 Te at 2.02 Å, 1 Ni at 2.17 Å
O ×9 at 0.8299 0.0051 0.5754; neighbours 1 P at 1.53 Å, 1 Fe at 2.05 Å, 1 Ni at 2.13 Å
O ×9 at 0.8212 0.7998 0.6949; neighbours 1 P at 1.50 Å, 1 Fe at 1.91 Å
Volume 427.9 Å³ per formula unit, formation energy −2.041 eV/atom
Same arrangement of atoms: Co2Fe3NbP6O24, Ni2CrTi3P6O24, CrFe3Sn2P6O24, Ni2Ti3VP6O24

Ni2Fe3VP6O24
Space group R3 (No. 146), 108 atoms in the conventional cell
Cell: a = 8.480 Å, c = 20.184 Å
V ×3; neighbours 6 O at 1.76–1.98 Å
Fe ×3; neighbours 6 O at 1.91–2.10 Å
Fe ×3; neighbours 6 O at 1.89–2.05 Å
Fe ×3; neighbours 6 O at 1.91–2.02 Å
Ni ×3; neighbours 6 O at 2.11–2.12 Å
Ni ×3; neighbours 6 O at 2.08 Å
P ×9; neighbours 4 O at 1.49–1.60 Å
P ×9; neighbours 4 O at 1.50–1.57 Å
O ×9; neighbours 1 P at 1.49 Å, 1 Fe at 1.91 Å
O ×9; neighbours 1 P at 1.52 Å, 1 Fe at 2.05 Å, 1 Ni at 2.12 Å
O ×9; neighbours 1 P at 1.60 Å, 1 V at 1.76 Å
O ×9; neighbours 1 P at 1.52 Å, 1 Ni at 2.08 Å, 1 Fe at 2.10 Å
O ×9; neighbours 1 P at 1.50 Å, 1 Fe at 1.89 Å
O ×9; neighbours 1 P at 1.57 Å, 1 V at 1.98 Å, 1 Ni at 2.11 Å
O ×9; neighbours 1 P at 1.54 Å, 1 Fe at 2.02 Å, 1 Ni at 2.09 Å
O ×9; neighbours 1 P at 1.51 Å, 1 Fe at 1.91 Å
Volume 419.0 Å³ per formula unit, formation energy -2.190 eV/atom

NiFe2V3P6O24
Space group R3 (No. 146), 108 atoms in the conventional cell
Cell: a = 8.486 Å, c = 20.238 Å
V ×3; neighbours 6 O at 1.83–1.96 Å
V ×3; neighbours 6 O at 1.86–1.98 Å
V ×3; neighbours 6 O at 1.84–2.01 Å
Fe ×3; neighbours 6 O at 2.10–2.15 Å
Fe ×3; neighbours 6 O at 2.15–2.17 Å
Ni ×3; neighbours 6 O at 1.95–2.08 Å
P ×9; neighbours 4 O at 1.47–1.55 Å
P ×9; neighbours 4 O at 1.51–1.54 Å
O ×9; neighbours 1 P at 1.55 Å, 1 V at 1.84 Å
O ×9; neighbours 1 P at 1.55 Å, 1 V at 1.98 Å, 1 Fe at 2.15 Å
O ×9; neighbours 1 P at 1.47 Å, 1 Ni at 1.95 Å
O ×9; neighbours 1 P at 1.55 Å, 1 V at 1.96 Å, 1 Fe at 2.17 Å
O ×9; neighbours 1 P at 1.53 Å, 1 V at 1.86 Å
O ×9; neighbours 1 P at 1.51 Å, 1 Ni at 2.08 Å, 1 Fe at 2.10 Å
O ×9; neighbours 1 P at 1.54 Å, 1 V at 2.01 Å, 1 Fe at 2.15 Å
O ×9; neighbours 1 P at 1.53 Å, 1 V at 1.83 Å
Volume 420.7 Å³ per formula unit, formation energy -2.330 eV/atom

Ni3Fe2WP6O24
Space group R3 (No. 146), 108 atoms in the conventional cell
Cell: a = 8.572 Å, c = 19.918 Å
Fe ×3; neighbours 6 O at 1.97–2.19 Å
Fe ×3; neighbours 6 O at 2.01–2.06 Å
Ni ×3; neighbours 6 O at 1.97–2.15 Å
Ni ×3; neighbours 6 O at 1.93–2.11 Å
Ni ×3; neighbours 6 O at 1.95–2.06 Å
P ×9; neighbours 4 O at 1.47–1.63 Å
P ×9; neighbours 4 O at 1.48–1.64 Å
W ×3; neighbours 6 O at 1.82–1.99 Å
O ×9; neighbours 1 P at 1.47 Å, 1 Ni at 1.95 Å
O ×9; neighbours 1 P at 1.53 Å, 1 Fe at 1.97 Å, 1 Ni at 2.11 Å
O ×9; neighbours 1 P at 1.63 Å, 1 W at 1.82 Å
O ×9; neighbours 1 P at 1.52 Å, 1 Fe at 2.06 Å, 1 Ni at 2.15 Å
O ×9; neighbours 1 P at 1.48 Å, 1 Ni at 1.93 Å
O ×9; neighbours 1 P at 1.64 Å, 1 W at 1.99 Å, 1 Fe at 2.19 Å
O ×9; neighbours 1 P at 1.55 Å, 1 Fe at 2.01 Å, 1 Ni at 2.06 Å
O ×9; neighbours 1 P at 1.49 Å, 1 Ni at 1.97 Å
Volume 422.5 Å³ per formula unit, formation energy -2.085 eV/atom

NiFeV4O12
Space group C2 (No. 5), 36 atoms in the conventional cell
Cell: a = 9.893 Å, b = 8.913 Å, c = 5.778 Å, β = 111.09 °
V ×4; neighbours 4 O at 1.65–1.76 Å
V ×4; neighbours 4 O at 1.65–1.77 Å
Fe ×2; neighbours 6 O at 2.04–2.18 Å
Ni ×2; neighbours 6 O at 2.01–2.09 Å
O ×4; neighbours 1 V at 1.70 Å, 1 Fe at 2.09 Å, 1 Ni at 2.09 Å
O ×4; neighbours 1 V at 1.65 Å, 1 Fe at 2.04 Å
O ×4; neighbours 1 V at 1.69 Å, 1 Ni at 2.07 Å, 1 Fe at 2.18 Å
O ×4; neighbours 2 V at 1.76 Å
O ×4; neighbours 2 V at 1.76 Å
O ×4; neighbours 1 V at 1.65 Å, 1 Ni at 2.01 Å
Volume 237.7 Å³ per formula unit, formation energy -2.135 eV/atom